Relaxed crystal structures (calculated, machine-learned potential, ±0.05 eV/atom)

CaIrO3
Space group Cmcm (No. 63), 20 atoms in the conventional cell
Cell: a = 3.144 Å, b = 9.790 Å, c = 7.253 Å
Ca ×4 at 0.0000 0.2490 0.7500; neighbours 8 O at 2.32–2.49 Å
Ir ×4 at 0.5000 0.5000 0.5000; neighbours 6 O at 1.96–2.04 Å
O ×8 at 0.0000 0.3729 0.4497; neighbours 2 Ir at 2.04 Å, 3 Ca at 2.45–2.49 Å
O ×4 at 0.5000 0.4232 0.7500; neighbours 2 Ir at 1.96 Å, 2 Ca at 2.32 Å
Volume 55.8 Å³ per formula unit, formation energy -1.874 eV/atom

Li6V3P8O29
Space group P1 (No. 1), 92 atoms in the conventional cell
Cell: a = 9.591 Å, b = 9.594 Å, c = 13.828 Å, α = 88.50 °, β = 87.59 °, γ = 60.40 °
Li: neighbours 3 to 4 O at 1.79–2.32 Å
V: neighbours 6 O at 1.75–2.03 Å
P: neighbours 4 O at 1.47–1.61 Å
O: neighbours 1 to 2 P at 1.47–1.61 Å, 0 to 3 Li at 1.79–2.32 Å, 0 to 1 V at 1.75–2.03 Å
Volume 552.6 Å³ per formula unit, formation energy -2.534 eV/atom

HoRhBi
Space group P-62m (No. 189), 9 atoms in the conventional cell
Cell: a = 7.544 Å, c = 3.898 Å
Ho ×3 at 0.6034 0.0000 0.0000; neighbours 5 Rh at 2.99–3.02 Å, 6 Bi at 3.19–3.29 Å, 6 Ho at 3.90–4.01 Å
Bi ×3 at 0.2688 0.0000 0.5000; neighbours 4 Rh at 2.79–2.81 Å, 6 Ho at 3.19–3.29 Å, 2 Bi at 3.51 Å
Rh ×2 at 0.3333 0.6667 0.5000; neighbours 3 Bi at 2.79 Å, 6 Ho at 3.02 Å
Rh ×1 at 0.0000 0.0000 0.0000; neighbours 6 Bi at 2.81 Å, 3 Ho at 2.99 Å
Volume 64.0 Å³ per formula unit, formation energy -0.863 eV/atom